# Crystal structures (computed, machine-learned potential, ±0.7 kcal/mol per atom)

### TlAsO6
Space group Pbca (No. 61), 64 atoms in the conventional cell
Cell: a = 8.948 Å, b = 10.163 Å, c = 10.334 Å
Tl ×8 at 0.6178 0.2892 0.3959; neighbours 6 O at 2.11–2.62 Å
As ×8 at 0.9282 0.1179 0.3249; neighbours 4 O at 1.68 Å
O ×8 at 0.5080 0.4625 0.3337; neighbours 1 As at 1.68 Å, 1 Tl at 2.12 Å
O ×8 at 0.7541 0.1200 0.3876; neighbours 1 As at 1.69 Å, 1 Tl at 2.11 Å
O ×8 at 0.5464 0.2192 0.0956; neighbours 1 As at 1.69 Å, 1 Tl at 2.16 Å
O ×8 at 0.8645 0.4152 0.4537; neighbours 1 Tl at 2.62 Å
O ×8 at 0.7457 0.3482 0.1804; neighbours 1 Tl at 2.57 Å
O ×8 at 0.9236 0.1741 0.1718; neighbours 1 As at 1.68 Å, 1 Tl at 2.21 Å
Volume 117.5 Å³ per formula unit, formation energy -40 kcal/mol

### TmAsO4
Space group I4_1/amd (No. 141), 24 atoms in the conventional cell, origin choice 2
Cell: a = 6.985 Å, c = 6.233 Å
Tm ×4 at 0.0000 0.7500 0.6250; neighbours 8 O at 2.27–2.39 Å
As ×4 at 0.5000 0.7500 0.3750; neighbours 4 O at 1.68 Å
O ×16 at 0.3179 0.7500 0.5509; neighbours 1 As at 1.68 Å, 2 Tm at 2.27–2.39 Å
Volume 76.0 Å³ per formula unit, formation energy -379 kcal/mol

### TmAsO4
Space group P2_1/c (No. 14), 24 atoms in the conventional cell
Cell: a = 6.570 Å, b = 6.872 Å, c = 7.974 Å, β = 127.08 °
Tm ×4 at 0.1938 0.8556 0.2772; neighbours 9 O at 2.29–3.08 Å
As ×4 at 0.6889 0.8407 0.3008; neighbours 4 O at 1.68 Å
O ×4 at 0.6430 0.8985 0.4809; neighbours 1 As at 1.68 Å, 2 Tm at 2.29–2.38 Å
O ×4 at 0.6173 0.2889 0.3945; neighbours 1 As at 1.68 Å, 2 Tm at 2.34–2.38 Å
O ×4 at 0.8856 0.6482 0.4002; neighbours 1 As at 1.68 Å, 3 Tm at 2.33–3.08 Å
O ×4 at 0.1590 0.5070 0.2414; neighbours 1 As at 1.68 Å, 2 Tm at 2.41–2.46 Å
Volume 71.8 Å³ per formula unit, formation energy -372 kcal/mol

### TmAs2O2
Space group P1 (No. 1), 20 atoms in the conventional cell
Cell: a = 6.748 Å, b = 6.836 Å, c = 8.099 Å, α = 98.74 °, β = 104.91 °, γ = 103.69 °
Tm ×1 at 0.4612 0.0789 0.2784; neighbours 5 O at 2.20–3.10 Å, 1 As at 3.00 Å
Tm ×1 at 0.8664 0.1517 0.7063; neighbours 5 O at 2.15–2.43 Å, 1 As at 3.26 Å
Tm ×1 at 0.9313 0.1212 0.2100; neighbours 5 O at 2.20–2.30 Å
Tm ×1 at 0.7637 0.6467 0.7457; neighbours 4 O at 2.18–2.42 Å, 3 As at 2.87–2.97 Å
As ×1 at 0.1230 0.4942 0.5209; neighbours 1 O at 1.82 Å, 2 As at 2.49–2.54 Å
As ×1 at 0.8041 0.5540 0.3104; neighbours 1 O at 1.80 Å, 2 As at 2.41–2.54 Å
As ×1 at 0.2940 0.0110 0.8901; neighbours 1 O at 1.82 Å, 2 As at 2.41–2.50 Å
As ×1 at 0.9832 0.6319 0.0961; neighbours 1 O at 1.79 Å, 2 As at 2.41 Å, 1 Tm at 2.87 Å
As ×1 at 0.5274 0.7847 0.9712; neighbours 1 O at 1.95 Å, 1 As at 2.50 Å, 1 Tm at 2.91 Å
As ×1 at 0.2131 0.4202 0.0555; neighbours 1 O at 1.85 Å, 1 As at 2.41 Å
As ×1 at 0.3494 0.1025 0.6264; neighbours 1 O at 1.81 Å, 2 As at 2.41–2.52 Å
As ×1 at 0.4274 0.7755 0.5091; neighbours 2 As at 2.49–2.52 Å, 3 Tm at 2.97–3.26 Å
O ×1 at 0.0105 0.4873 0.7016; neighbours 1 As at 1.82 Å, 2 Tm at 2.27 Å
O ×1 at 0.6810 0.2936 0.1796; neighbours 1 As at 1.80 Å, 2 Tm at 2.22–2.26 Å
O ×1 at 0.0273 0.8958 0.7350; neighbours 1 As at 1.82 Å, 2 Tm at 2.18–2.28 Å
O ×1 at 0.1185 0.8981 0.1976; neighbours 1 As at 1.79 Å, 2 Tm at 2.20 Å
O ×1 at 0.7618 0.9667 0.9183; neighbours 1 As at 1.95 Å, 3 Tm at 2.30–2.43 Å
O ×1 at 0.2710 0.3103 0.2513; neighbours 1 As at 1.85 Å, 2 Tm at 2.26 Å
O ×1 at 0.6013 0.2987 0.6710; neighbours 1 As at 1.81 Å, 3 Tm at 2.23–3.10 Å
O ×1 at 0.7845 0.0771 0.4256; neighbours 3 Tm at 2.15–2.24 Å
Volume 85.4 Å³ per formula unit, formation energy -203 kcal/mol

### V3As2O9
Space group Cm (No. 8), 28 atoms in the conventional cell
Cell: a = 8.714 Å, b = 6.385 Å, c = 6.360 Å, β = 104.48 °
V ×2 at 0.9273 0.5000 0.7167; neighbours 6 O at 1.67–2.11 Å
V ×2 at 0.0970 0.5000 0.3063; neighbours 6 O at 1.63–2.14 Å
V ×2 at 0.5248 0.5000 0.5241; neighbours 6 O at 1.67–2.21 Å
As ×2 at 0.3209 0.5000 0.8166; neighbours 3 O at 1.76–1.79 Å
As ×2 at 0.6845 0.5000 0.1876; neighbours 3 O at 1.74–1.81 Å
O ×2 at 0.7030 0.5000 0.6980; neighbours 2 V at 1.67–1.93 Å
O ×2 at 0.2840 0.5000 0.3065; neighbours 2 V at 1.63–2.21 Å
O ×2 at 0.1327 0.5000 0.6315; neighbours 1 As at 1.76 Å, 2 V at 2.00–2.01 Å
O ×2 at 0.8687 0.5000 0.3748; neighbours 1 As at 1.74 Å, 2 V at 2.11–2.14 Å
O ×2 at 0.9997 0.5000 0.9856; neighbours 2 V at 1.67–2.00 Å
O ×4 at 0.9160 0.8097 0.6845; neighbours 1 As at 1.79 Å, 2 V at 1.97 Å
O ×4 at 0.0774 0.1890 0.3096; neighbours 1 As at 1.81 Å, 2 V at 1.96–1.99 Å
Volume 171.3 Å³ per formula unit, formation energy -686 kcal/mol

### VAs2O7
Space group P2_1/c (No. 14), 40 atoms in the conventional cell
Cell: a = 6.480 Å, b = 8.868 Å, c = 9.221 Å, β = 103.24 °
V ×4 at 0.3074 0.8753 0.6638; neighbours 5 O at 1.68–1.96 Å
As ×4 at 0.9548 0.6557 0.7702; neighbours 4 O at 1.63–1.73 Å
As ×4 at 0.6327 0.7432 0.9505; neighbours 5 O at 1.66–1.92 Å
O ×4 at 0.3837 0.7193 0.0278; neighbours 1 V at 1.68 Å, 1 As at 1.92 Å
O ×4 at 0.9529 0.4728 0.8165; neighbours 1 As at 1.68 Å, 1 V at 1.94 Å
O ×4 at 0.8999 0.7615 0.9110; neighbours 2 As at 1.70–1.86 Å
O ×4 at 0.7347 0.6794 0.6257; neighbours 2 As at 1.73 Å
O ×4 at 0.5953 0.9321 0.3877; neighbours 1 As at 1.66 Å, 1 V at 1.92 Å
O ×4 at 0.1826 0.8047 0.2318; neighbours 1 As at 1.63 Å, 1 V at 1.96 Å
O ×4 at 0.5256 0.6170 0.3339; neighbours 1 As at 1.68 Å, 1 V at 1.86 Å
Volume 129.0 Å³ per formula unit, formation energy -373 kcal/mol

### VAsO5
Space group P2_1/c (No. 14), 28 atoms in the conventional cell
Cell: a = 6.300 Å, b = 8.213 Å, c = 8.917 Å, β = 134.77 °
V ×4 at 0.8766 0.6712 0.8400; neighbours 6 O at 1.57–2.38 Å
As ×4 at 0.3797 0.7478 0.3422; neighbours 4 O at 1.67–1.70 Å
O ×4 at 0.8759 0.3828 0.8593; neighbours 1 As at 1.70 Å, 2 V at 1.98–2.38 Å
O ×4 at 0.8916 0.8614 0.8595; neighbours 1 V at 1.57 Å
O ×4 at 0.5268 0.8665 0.2810; neighbours 1 As at 1.68 Å, 1 V at 1.90 Å
O ×4 at 0.2255 0.6313 0.8955; neighbours 1 As at 1.67 Å, 1 V at 1.91 Å
O ×4 at 0.6576 0.6369 0.5558; neighbours 1 As at 1.68 Å, 1 V at 1.87 Å
Volume 81.9 Å³ per formula unit, formation energy -302 kcal/mol

### V10As2O35
Space group P1 (No. 1), 141 atoms in the conventional cell
Cell: a = 13.989 Å, b = 13.994 Å, c = 14.010 Å, α = 109.25 °, β = 109.39 °, γ = 109.14 °
V: neighbours 5 to 6 O at 1.56–2.20 Å, 0 to 3 V at 2.60–2.72 Å
As: neighbours 4 O at 1.66–1.70 Å
O: neighbours 0 to 3 V at 1.56–2.20 Å, 0 to 1 As at 1.66–1.70 Å, 0 to 1 O at 1.21 Å
Volume 709.2 Å³ per formula unit, formation energy -1908 kcal/mol


# Bond lengths by coordination number

| bond | neighbours | average length, median (Å) | average length, middle 80% (Å) | crystals | example |
| --- | --- | --- | --- | --- | --- |
| As(V)–O | 4 | 1.68 | 1.67–1.71 | 125 | KAsO3 |
| As(V)–O | 6 | 1.82 | 1.81–1.87 | 11 | AsPO5 |